# Relaxed crystal structures (calculated, ±1.2 kcal/mol per atom)

HSbSF10
Space group P2_1/c (No. 14), 52 atoms in the conventional cell
Cell: a = 5.552 Å, b = 10.148 Å, c = 12.661 Å, β = 100.27 °
Sb ×4 at 0.6172 0.7476 0.4674; neighbours 6 F at 1.86–1.90 Å
H ×4 at 0.7532 0.1103 0.3796; neighbours 1 F at 0.94 Å
S ×4 at 0.9559 0.4703 0.2912; neighbours 3 F at 1.51 Å
F ×4 at 0.7148 0.6788 0.6075; neighbours 1 Sb at 1.89 Å
F ×4 at 0.5285 0.8180 0.3296; neighbours 1 Sb at 1.87 Å
F ×4 at 0.8459 0.8823 0.5027; neighbours 1 Sb at 1.87 Å
F ×4 at 0.3909 0.6116 0.4343; neighbours 1 Sb at 1.86 Å
F ×4 at 0.8609 0.6416 0.4220; neighbours 1 Sb at 1.90 Å
F ×4 at 0.3766 0.8509 0.5166; neighbours 1 Sb at 1.89 Å
F ×4 at 0.9830 0.3671 0.2084; neighbours 1 S at 1.51 Å
F ×4 at 0.7970 0.3917 0.3531; neighbours 1 S at 1.51 Å
F ×4 at 0.7554 0.5490 0.2231; neighbours 1 S at 1.51 Å
F ×4 at 0.7817 0.1035 0.3089; neighbours 1 H at 0.94 Å
Volume 175.5 Å³ per formula unit, formation energy −616 kcal/mol

Mg3Ge
Space group P2_1/m (No. 11), 8 atoms in the conventional cell
Cell: a = 6.049 Å, b = 4.193 Å, c = 6.777 Å, β = 105.00 °
Mg ×2 at 0.2465 0.7500 0.4180; neighbours 4 Ge at 2.80–3.18 Å, 6 Mg at 3.14–3.34 Å
Mg ×2 at 0.0834 0.7500 0.8525; neighbours 2 Ge at 2.80 Å, 9 Mg at 2.99–3.34 Å
Mg ×2 at 0.5919 0.7500 0.8639; neighbours 3 Ge at 2.79–2.85 Å, 9 Mg at 2.99–3.20 Å
Ge ×2 at 0.7024 0.7500 0.2992; neighbours 9 Mg at 2.79–3.18 Å
Volume 83.0 Å³ per formula unit, formation energy −12 kcal/mol

BTe3O3F15
Space group P6_3/m (No. 176), 44 atoms in the conventional cell
Cell: a = 9.062 Å, c = 8.783 Å
B ×2 at 0.3333 0.6667 0.2500; neighbours 3 O at 1.37 Å
Te ×6 at 0.0050 0.3599 0.7500; neighbours 5 F at 1.82 Å, 1 O at 1.87 Å
O ×6 at 0.1592 0.5723 0.2500; neighbours 1 B at 1.37 Å, 1 Te at 1.87 Å
F ×12 at 0.3070 0.1058 0.6017; neighbours 1 Te at 1.82 Å
F ×12 at 0.5201 0.3960 0.3949; neighbours 1 Te at 1.82 Å
F ×6 at 0.6981 0.8687 0.7500; neighbours 1 Te at 1.82 Å
Volume 312.3 Å³ per formula unit, formation energy −1048 kcal/mol

CsBa2Co2F9
Space group R3m (No. 160), 42 atoms in the conventional cell
Cell: a = 5.887 Å, c = 20.928 Å
Cs ×3 at 0.3333 0.6667 0.4520; neighbours 12 F at 2.90–3.10 Å
Ba ×3 at 0.6667 0.3333 0.3340; neighbours 12 F at 2.71–2.95 Å
Ba ×3 at 0.6667 0.3333 0.5411; neighbours 12 F at 2.70–3.04 Å
Co ×3 at 0.0000 0.0000 0.6102; neighbours 6 F at 1.97–2.10 Å
Co ×3 at 0.0000 0.0000 0.3947; neighbours 6 F at 1.98–2.11 Å
F ×9 at 0.1695 0.3390 0.5651; neighbours 1 Co at 1.97 Å, 3 Ba at 2.71–2.99 Å, 1 Cs at 2.90 Å
F ×9 at 0.8273 0.6545 0.4382; neighbours 1 Co at 1.98 Å, 2 Ba at 2.70–2.73 Å, 2 Cs at 2.96 Å
F ×9 at 0.3482 0.1741 0.6637; neighbours 2 Co at 2.10 Å, 3 Ba at 2.95–3.04 Å, 1 Cs at 3.10 Å
Volume 209.3 Å³ per formula unit, formation energy −1041 kcal/mol
Same arrangement of atoms: KBa2Ni2F9, CsBa2Zn2F9, RbBa2Ni2F9, CsBa2Ni2F9

# Relaxed crystal structures (±0.07 eV per atom)

MnF3
Space group C2/c (No. 15), 16 atoms in the conventional cell
Cell: a = 8.489 Å, b = 5.171 Å, c = 5.269 Å, β = 122.01 °
Mn ×4; neighbours 6 F at 1.81–2.07 Å
F ×4; neighbours 2 Mn at 1.90 Å
F ×8; neighbours 2 Mn at 1.81–2.07 Å
Volume 49.0 Å³ per formula unit, formation energy -10.84 eV per formula unit

H10P2N6O
Space group P2_1/c (No. 14), 152 atoms in the conventional cell
Cell: a = 14.393 Å, b = 9.376 Å, c = 10.200 Å, β = 110.01 °
P ×4; neighbours 1 O at 1.50 Å, 3 N at 1.59–1.67 Å
P ×4; neighbours 4 N at 1.58–1.64 Å
P ×4; neighbours 1 O at 1.50 Å, 3 N at 1.60–1.67 Å
P ×4; neighbours 4 N at 1.57–1.65 Å
H ×4; neighbours 1 N at 1.02 Å
H ×4; neighbours 1 N at 1.02 Å
H ×4; neighbours 1 N at 1.02 Å
H ×4; neighbours 1 N at 1.02 Å
H ×4; neighbours 1 N at 1.02 Å
H ×4; neighbours 1 N at 1.02 Å
H ×4; neighbours 1 N at 1.01 Å
H ×4; neighbours 1 N at 1.01 Å
H ×4; neighbours 1 N at 1.02 Å
H ×4; neighbours 1 N at 1.02 Å
H ×4; neighbours 1 N at 1.02 Å
H ×4; neighbours 1 N at 1.01 Å
H ×4; neighbours 1 N at 1.02 Å
H ×4; neighbours 1 N at 1.02 Å
H ×4; neighbours 1 N at 1.02 Å
H ×4; neighbours 1 N at 1.02 Å
H ×4; neighbours 1 N at 1.02 Å
H ×4; neighbours 1 N at 1.01 Å
H ×4; neighbours 1 N at 1.02 Å
H ×4; neighbours 1 N at 1.02 Å
N ×4; neighbours 2 H at 1.02 Å, 1 P at 1.66 Å
N ×4; neighbours 2 H at 1.02 Å, 1 P at 1.67 Å
N ×4; neighbours 2 P at 1.58 Å
N ×4; neighbours 2 H at 1.02 Å, 1 P at 1.64 Å
N ×4; neighbours 2 H at 1.01 Å, 1 P at 1.64 Å
N ×4; neighbours 2 H at 1.02 Å, 1 P at 1.64 Å
N ×4; neighbours 2 H at 1.01 Å, 1 P at 1.66 Å
N ×4; neighbours 2 H at 1.02 Å, 1 P at 1.67 Å
N ×4; neighbours 2 P at 1.57–1.60 Å
N ×4; neighbours 2 H at 1.02 Å, 1 P at 1.65 Å
N ×4; neighbours 2 H at 1.01 Å, 1 P at 1.63 Å
N ×4; neighbours 2 H at 1.02 Å, 1 P at 1.64 Å
O ×4; neighbours 1 P at 1.50 Å
O ×4; neighbours 1 P at 1.50 Å
Volume 161.7 Å³ per formula unit, formation energy -9.83 eV per formula unit

TbPdSb
Space group C2/m (No. 12), 12 atoms in the conventional cell
Cell: a = 11.150 Å, b = 4.404 Å, c = 5.639 Å, β = 103.05 °
Tb ×4; neighbours 5 Pd at 2.91–3.67 Å, 7 Sb at 3.16–3.62 Å, 6 Tb at 3.85–4.40 Å
Sb ×4; neighbours 3 Pd at 2.61–2.78 Å, 7 Tb at 3.16–3.62 Å, 1 Sb at 3.29 Å
Pd ×4; neighbours 3 Sb at 2.61–2.78 Å, 5 Tb at 2.91–3.67 Å, 2 Pd at 2.94 Å
Volume 67.4 Å³ per formula unit, formation energy -2.87 eV per formula unit

MgFe6O10F2
Space group P1 (No. 1), 19 atoms in the conventional cell
Cell: a = 5.008 Å, b = 5.580 Å, c = 7.271 Å, α = 82.54 °, β = 85.42 °, γ = 82.34 °
Mg ×1; neighbours 1 F at 1.91 Å, 5 O at 1.95–2.16 Å
Fe ×1; neighbours 5 O at 1.84–2.04 Å
Fe ×1; neighbours 5 O at 1.83–2.08 Å
Fe ×1; neighbours 5 O at 1.83–2.06 Å
Fe ×1; neighbours 5 O at 1.90–2.02 Å, 1 F at 2.09 Å
Fe ×1; neighbours 4 O at 1.91–2.01 Å, 2 F at 1.92–2.05 Å
Fe ×1; neighbours 5 O at 1.79–1.98 Å, 1 F at 2.14 Å
O ×1; neighbours 3 Fe at 1.83–1.91 Å
O ×1; neighbours 3 Fe at 1.84–2.04 Å
O ×1; neighbours 3 Fe at 1.94–2.02 Å, 1 Mg at 2.02 Å
O ×1; neighbours 3 Fe at 1.84–2.02 Å
O ×1; neighbours 3 Fe at 1.91–2.06 Å, 1 Mg at 2.16 Å
O ×1; neighbours 3 Fe at 1.84–2.00 Å
O ×1; neighbours 3 Fe at 1.94–2.00 Å, 1 Mg at 2.03 Å
O ×1; neighbours 3 Fe at 1.91–2.08 Å, 1 Mg at 2.13 Å
O ×1; neighbours 2 Fe at 1.79–1.95 Å, 1 Mg at 1.95 Å
O ×1; neighbours 3 Fe at 1.83–1.93 Å
F ×1; neighbours 1 Mg at 1.91 Å, 2 Fe at 2.05–2.14 Å
F ×1; neighbours 2 Fe at 1.92–2.09 Å
Volume 199.3 Å³ per formula unit, formation energy -33.91 eV per formula unit

NaMgMn2O4
Space group P-1 (No. 2), 8 atoms in the conventional cell
Cell: a = 3.082 Å, b = 5.226 Å, c = 5.322 Å, α = 107.30 °, β = 91.72 °, γ = 92.25 °
Na ×1; neighbours 6 O at 2.29–2.33 Å
Mg ×1; neighbours 6 O at 2.09–2.22 Å
Mn ×1; neighbours 6 O at 2.17–2.31 Å
Mn ×1; neighbours 6 O at 1.94–2.25 Å
O ×2; neighbours 3 Mn at 1.96–2.31 Å, 2 Mg at 2.09–2.22 Å, 1 Na at 2.29 Å
O ×2; neighbours 3 Mn at 1.94–2.25 Å, 1 Mg at 2.09 Å, 2 Na at 2.29–2.33 Å
Volume 81.7 Å³ per formula unit, formation energy -18.39 eV per formula unit

Na3NpH2Se2O11
Space group P-1 (No. 2), 38 atoms in the conventional cell
Cell: a = 6.961 Å, b = 7.946 Å, c = 9.678 Å, α = 90.43 °, β = 95.90 °, γ = 112.30 °
Na ×2; neighbours 7 O at 2.27–2.92 Å
Na ×2; neighbours 6 O at 2.32–2.53 Å
Na ×2; neighbours 7 O at 2.41–2.63 Å
Np ×2; neighbours 7 O at 1.82–2.58 Å
H ×2; neighbours 1 O at 0.98 Å
H ×2; neighbours 1 O at 0.97 Å
Se ×2; neighbours 4 O at 1.63–1.64 Å
Se ×2; neighbours 4 O at 1.62–1.65 Å
O ×2; neighbours 1 Np at 1.82 Å, 2 Na at 2.32–2.58 Å
O ×2; neighbours 1 Np at 1.83 Å, 3 Na at 2.37–2.59 Å
O ×2; neighbours 1 Se at 1.63 Å, 3 Na at 2.33–2.63 Å
O ×2; neighbours 1 Se at 1.65 Å, 1 Np at 2.45 Å, 1 Na at 2.62 Å
O ×2; neighbours 1 Se at 1.63 Å, 2 Na at 2.33–2.38 Å
O ×2; neighbours 1 Se at 1.64 Å, 1 Np at 2.47 Å, 1 Na at 2.53 Å
O ×2; neighbours 2 H at 0.97 Å, 1 Na at 2.51 Å, 1 Np at 2.58 Å
O ×2; neighbours 1 Se at 1.63 Å, 3 Na at 2.32–2.57 Å
O ×2; neighbours 1 Se at 1.62 Å, 1 Na at 2.27 Å
O ×2; neighbours 1 Se at 1.64 Å, 2 Na at 2.41–2.92 Å, 1 Np at 2.50 Å
O ×2; neighbours 1 Se at 1.64 Å, 1 Np at 2.45 Å, 1 Na at 2.59 Å
Volume 246.0 Å³ per formula unit, formation energy -33.58 eV per formula unit